Relaxed crystal structure (computed, machine-learned potential, ±5 kJ/mol per atom)

### ScCu2Zn
Space group Fm-3m (No. 225), 16 atoms in the conventional cell
Cell: a = 6.164 Å
Sc ×4 at 0.5000 0.5000 0.5000
Zn ×4 at 0.5000 0.5000 0.0000
Cu ×8 at 0.2500 0.2500 0.7500
Volume 58.6 Å³ per formula unit, formation energy -95 kJ/mol
Same arrangement of atoms: MnRu2Al, RuCoAl2, HfAu2Al, YAg2Cd